# Crystal structures (computed, from a machine-learned potential, ±3 kJ/mol per atom)

Cd2P3I
Space group C2/c (No. 15), 24 atoms in the conventional cell
Cell: a = 8.225 Å, b = 9.268 Å, c = 7.482 Å, β = 99.67 °
Cd ×8; neighbours 3 P at 2.57–2.63 Å, 2 I at 2.98–3.24 Å
P ×4; neighbours 2 P at 2.20 Å, 2 Cd at 2.57 Å
P ×8; neighbours 2 P at 2.19 Å, 2 Cd at 2.59–2.63 Å
I ×4; neighbours 4 Cd at 2.98–3.24 Å
Volume 140.6 Å³ per formula unit, formation energy -176 kJ/mol

Hf2SiS2O12
Space group Cc (No. 9), 204 atoms in the conventional cell
Cell: a = 15.390 Å, b = 8.887 Å, c = 22.725 Å, β = 90.02 °
Hf ×4; neighbours 6 O at 1.90–2.23 Å
Hf ×4; neighbours 6 O at 1.90–2.24 Å
Hf ×4; neighbours 6 O at 1.96–2.15 Å
Hf ×4; neighbours 6 O at 1.90–2.22 Å
Hf ×4; neighbours 6 O at 1.95–2.15 Å
Hf ×4; neighbours 6 O at 1.96–2.14 Å
Si ×4; neighbours 4 O at 1.60–1.62 Å
Si ×4; neighbours 4 O at 1.60–1.62 Å
Si ×4; neighbours 4 O at 1.61 Å
S ×4; neighbours 4 O at 1.45–1.47 Å
S ×4; neighbours 4 O at 1.45–1.47 Å
S ×4; neighbours 4 O at 1.46 Å
S ×4; neighbours 4 O at 1.45–1.47 Å
S ×4; neighbours 4 O at 1.46 Å
S ×4; neighbours 4 O at 1.45 Å
O ×4; neighbours 1 S at 1.45 Å, 1 Hf at 2.23 Å
O ×4; neighbours 1 S at 1.47 Å, 1 Hf at 2.14 Å
O ×4; neighbours 1 Si at 1.62 Å, 1 Hf at 1.90 Å
O ×4; neighbours 1 S at 1.46 Å, 1 Hf at 2.13 Å
O ×4; neighbours 1 Si at 1.62 Å, 1 Hf at 1.90 Å
O ×4; neighbours 1 S at 1.45 Å, 1 Hf at 2.24 Å
O ×4; neighbours 1 Si at 1.61 Å, 1 Hf at 1.96 Å
O ×4; neighbours 1 S at 1.46 Å, 1 Hf at 2.15 Å
O ×4; neighbours 1 S at 1.47 Å, 1 Hf at 2.12 Å
O ×4; neighbours 1 Si at 1.62 Å, 1 Hf at 1.90 Å
O ×4; neighbours 1 S at 1.45 Å, 1 Hf at 2.22 Å
O ×4; neighbours 1 S at 1.46 Å, 1 Hf at 2.17 Å
O ×4; neighbours 1 S at 1.46 Å, 1 Hf at 2.15 Å
O ×4; neighbours 1 S at 1.47 Å, 1 Hf at 2.14 Å
O ×4; neighbours 1 Si at 1.61 Å, 1 Hf at 1.95 Å
O ×4; neighbours 1 S at 1.47 Å, 1 Hf at 2.14 Å
O ×4; neighbours 1 Si at 1.61 Å, 1 Hf at 1.96 Å
O ×4; neighbours 1 S at 1.46 Å, 1 Hf at 2.13 Å
O ×4; neighbours 1 S at 1.46 Å, 1 Hf at 2.19 Å
O ×4; neighbours 1 Si at 1.62 Å, 1 Hf at 1.91 Å
O ×4; neighbours 1 S at 1.47 Å, 1 Hf at 2.11 Å
O ×4; neighbours 1 Si at 1.62 Å, 1 Hf at 1.90 Å
O ×4; neighbours 1 S at 1.46 Å, 1 Hf at 2.11 Å
O ×4; neighbours 1 S at 1.46 Å, 1 Hf at 2.18 Å
O ×4; neighbours 1 S at 1.46 Å, 1 Hf at 2.11 Å
O ×4; neighbours 1 Si at 1.60 Å, 1 Hf at 1.96 Å
O ×4; neighbours 1 S at 1.47 Å, 1 Hf at 2.09 Å
O ×4; neighbours 1 S at 1.47 Å, 1 Hf at 2.11 Å
O ×4; neighbours 1 S at 1.45 Å, 1 Hf at 2.17 Å
O ×4; neighbours 1 Si at 1.62 Å, 1 Hf at 1.91 Å
O ×4; neighbours 1 Si at 1.60 Å, 1 Hf at 1.96 Å
O ×4; neighbours 1 S at 1.47 Å, 1 Hf at 2.09 Å
O ×4; neighbours 1 S at 1.46 Å, 1 Hf at 2.10 Å
O ×4; neighbours 1 S at 1.47 Å, 1 Hf at 2.09 Å
O ×4; neighbours 1 S at 1.47 Å, 1 Hf at 2.11 Å
O ×4; neighbours 1 Si at 1.60 Å, 1 Hf at 1.96 Å
Volume 259.0 Å³ per formula unit, formation energy -4289 kJ/mol